Relaxed crystal structures (computed, from a machine-learned potential, ±3 kJ/mol per atom)

Li4Ni3Mn3Nb2O16
Space group Cm (No. 8), 56 atoms in the conventional cell
Cell: a = 10.124 Å, b = 5.770 Å, c = 9.488 Å, β = 90.74 °
Li ×2 at 0.8354 0.5000 0.0991
Li ×2 at 0.9971 0.0000 0.0102
Li ×2 at 0.9945 0.0000 0.5046
Li ×2 at 0.6738 0.0000 0.5965
Mn ×4 at 0.9133 0.2525 0.7842
Mn ×2 at 0.8274 0.0000 0.2795
Nb ×2 at 0.8300 0.5000 0.5019
Nb ×2 at 0.6522 0.0000 0.0149
Ni ×2 at 0.6702 0.5000 0.7861
Ni ×4 at 0.5844 0.7535 0.2875
O ×4 at 0.9092 0.2462 0.4052
O ×2 at 0.9835 0.5000 0.6692
O ×2 at 0.8444 0.5000 0.8905
O ×2 at 0.9924 0.0000 0.6919
O ×2 at 0.9906 0.0000 0.1949
O ×4 at 0.7703 0.2697 0.6625
O ×2 at 0.8380 0.0000 0.8946
O ×2 at 0.6643 0.5000 0.4214
O ×4 at 0.7504 0.7831 0.1558
O ×2 at 0.6775 0.0000 0.3910
O ×4 at 0.5783 0.7501 0.9043
O ×2 at 0.5170 0.0000 0.1467
Volume 277.1 Å³ per formula unit, formation energy -5733 kJ/mol

Li2Mn3NbO8
Space group P2_12_12_1 (No. 19), 56 atoms in the conventional cell
Cell: a = 8.113 Å, b = 8.457 Å, c = 8.785 Å
Li ×4 at 0.4957 0.5036 0.5056
Li ×4 at 0.7573 0.7469 0.7520
Mn ×4 at 0.6376 0.1250 0.6206
Mn ×4 at 0.8835 0.3757 0.6223
Mn ×4 at 0.1247 0.6256 0.6264
Nb ×4 at 0.3797 0.8825 0.6380
O ×4 at 0.6119 0.8692 0.6256
O ×4 at 0.3953 0.1106 0.6274
O ×4 at 0.1181 0.3924 0.6029
O ×4 at 0.6448 0.3805 0.6411
O ×4 at 0.8899 0.6082 0.6033
O ×4 at 0.8673 0.1480 0.6243
O ×4 at 0.1348 0.8573 0.6257
O ×4 at 0.3576 0.6379 0.6496
Volume 150.7 Å³ per formula unit, formation energy -3111 kJ/mol

Li4Mn3Nb5O16
Space group Cm (No. 8), 56 atoms in the conventional cell
Cell: a = 10.675 Å, b = 5.946 Å, c = 9.882 Å, β = 90.42 °
Li ×2 at 0.8264 0.5000 0.9076
Li ×2 at 0.5048 0.5000 0.9857
Li ×2 at 0.5017 0.5000 0.4885
Li ×2 at 0.6581 0.0000 0.3992
Mn ×4 at 0.9165 0.7440 0.2058
Mn ×2 at 0.8369 0.0000 0.7158
Nb ×2 at 0.8417 0.5000 0.4933
Nb ×2 at 0.6737 0.5000 0.2280
Nb ×2 at 0.6711 0.0000 0.9968
Nb ×4 at 0.5902 0.2189 0.7151
O ×4 at 0.9232 0.7384 0.5904
O ×2 at 0.9676 0.5000 0.3558
O ×2 at 0.8122 0.5000 0.1034
O ×2 at 0.5077 0.5000 0.3047
O ×2 at 0.5057 0.5000 0.8051
O ×4 at 0.7474 0.7189 0.3470
O ×2 at 0.8294 0.0000 0.0791
O ×2 at 0.6728 0.5000 0.5922
O ×4 at 0.7297 0.2234 0.8479
O ×2 at 0.6774 0.0000 0.5879
O ×4 at 0.5936 0.2501 0.0957
O ×2 at 0.5112 0.0000 0.8609
Volume 313.6 Å³ per formula unit, formation energy -6808 kJ/mol

Li4Mn3NbO8
Space group P2/c (No. 13), 32 atoms in the conventional cell
Cell: a = 6.019 Å, b = 6.139 Å, c = 10.219 Å, β = 124.57 °
Li ×2 at 0.0000 0.7578 0.2500
Li ×2 at 0.0000 0.7362 0.7500
Li ×2 at 0.5000 0.5000 0.0000
Li ×2 at 0.5000 0.0000 0.5000
Mn ×2 at 0.5000 0.7433 0.2500
Mn ×2 at 0.0000 0.5000 0.0000
Mn ×2 at 0.0000 0.0000 0.5000
Nb ×2 at 0.5000 0.2384 0.2500
O ×4 at 0.7795 0.2747 0.9986
O ×4 at 0.7221 0.7542 0.9860
O ×4 at 0.2502 0.4778 0.2362
O ×4 at 0.2711 0.9837 0.7565
Volume 155.5 Å³ per formula unit, formation energy -3586 kJ/mol